Crystal structures (computed, ±1.2 kcal/mol per atom)

### Mg14FeZn
Space group P-6m2 (No. 187), 16 atoms in the conventional cell
Cell: a = 6.233 Å, c = 9.983 Å
Mg ×3 at 1.0000 0.5000 0.0000; neighbours 10 Mg at 3.07–3.12 Å, 2 Zn at 3.12 Å
Mg ×3 at 0.9993 0.4997 0.5000; neighbours 10 Mg at 3.07–3.12 Å, 2 Fe at 3.12 Å
Mg ×6 at 0.1610 0.8390 0.2537; neighbours 10 Mg at 3.01–3.22 Å, 1 Fe at 3.01 Å, 1 Zn at 3.07 Å
Mg ×2 at 0.6667 0.3333 0.2493; neighbours 12 Mg at 3.07–3.12 Å
Zn ×1 at 0.0000 0.0000 0.0000; neighbours 12 Mg at 3.07–3.12 Å
Fe ×1 at 0.0000 0.0000 0.5000; neighbours 12 Mg at 3.01–3.12 Å
Volume 335.9 Å³ per formula unit, formation energy 26 kcal/mol

### Sn2N2O
Space group P1 (No. 1), 40 atoms in the conventional cell
Cell: a = 8.716 Å, b = 8.758 Å, c = 8.944 Å, α = 109.45 °, β = 108.90 °, γ = 108.13 °
Sn ×1 at 0.9883 0.4979 0.9881; neighbours 4 N at 2.07–2.31 Å, 2 O at 2.11–2.16 Å
Sn ×1 at 0.1925 0.9960 0.2161; neighbours 4 O at 2.07–2.75 Å, 2 N at 2.14–2.19 Å
Sn ×1 at 0.5172 0.7174 0.2551; neighbours 3 N at 2.06–2.15 Å, 2 O at 2.09–2.11 Å
Sn ×1 at 0.0119 0.7388 0.7579; neighbours 4 N at 2.09–2.17 Å, 2 O at 2.14–2.44 Å
Sn ×1 at 0.2950 0.5619 0.7609; neighbours 5 N at 2.02–2.58 Å, 2 O at 2.07–2.44 Å
Sn ×1 at 0.7973 0.2567 0.5373; neighbours 3 N at 2.15–2.34 Å, 2 O at 2.20–2.92 Å
Sn ×1 at 0.5128 0.5186 0.5026; neighbours 5 N at 2.01–3.00 Å, 2 O at 2.16–2.18 Å
Sn ×1 at 0.7427 0.7644 0.0259; neighbours 5 N at 2.11–2.24 Å
Sn ×1 at 0.9738 0.9838 0.4699; neighbours 3 N at 2.17–2.24 Å, 2 O at 2.20–2.21 Å
Sn ×1 at 0.4408 0.9920 0.0318; neighbours 4 N at 2.07–2.47 Å
Sn ×1 at 0.2309 0.2029 0.9000; neighbours 3 N at 2.00–2.11 Å, 3 O at 2.04–2.59 Å
Sn ×1 at 0.2476 0.7273 0.4385; neighbours 5 N at 1.98–2.93 Å, 2 O at 2.02–2.11 Å
Sn ×1 at 0.6974 0.4419 0.1968; neighbours 2 O at 2.05–2.16 Å, 4 N at 2.08–2.20 Å
Sn ×1 at 0.4723 0.2609 0.6994; neighbours 3 O at 2.08–2.53 Å, 3 N at 2.09–2.18 Å
Sn ×1 at 0.9413 0.2505 0.2329; neighbours 5 N at 2.01–2.55 Å, 1 O at 2.06 Å
Sn ×1 at 0.7667 0.0213 0.7805; neighbours 4 N at 2.14–2.39 Å, 1 O at 2.75 Å
N ×1 at 0.9684 0.7364 0.9824; neighbours 4 Sn at 2.17–2.19 Å
N ×1 at 0.2616 0.7932 0.7499; neighbours 4 Sn at 2.11–2.60 Å
N ×1 at 0.4828 0.2268 0.9325; neighbours 4 Sn at 2.05–2.47 Å
N ×1 at 0.7612 0.5031 0.5661; neighbours 1 O at 1.50 Å, 3 Sn at 2.09–2.22 Å
N ×1 at 0.1449 0.4043 0.4897; neighbours 1 N at 1.41 Å, 4 Sn at 2.01–3.00 Å
N ×1 at 0.6918 0.2084 0.2410; neighbours 4 Sn at 2.07–2.34 Å
N ×1 at 0.2673 0.5113 0.4501; neighbours 1 N at 1.41 Å, 4 Sn at 1.98–2.58 Å
N ×1 at 0.9882 0.9525 0.7121; neighbours 4 Sn at 2.10–2.39 Å
N ×1 at 0.4933 0.7724 0.0401; neighbours 4 Sn at 2.10–2.24 Å
N ×1 at 0.9474 0.4849 0.1994; neighbours 4 Sn at 2.07–2.41 Å
N ×1 at 0.7593 0.7142 0.2452; neighbours 4 Sn at 2.12–2.18 Å
N ×1 at 0.7190 0.2517 0.7412; neighbours 4 Sn at 2.09–2.31 Å
N ×1 at 0.5393 0.5418 0.7696; neighbours 4 Sn at 2.11–2.26 Å
N ×1 at 0.5598 0.8017 0.5161; neighbours 4 Sn at 2.06–2.38 Å
N ×1 at 0.9638 0.0214 0.2402; neighbours 4 Sn at 2.10–2.17 Å
N ×1 at 0.0594 0.2837 0.9643; neighbours 1 O at 1.49 Å, 3 Sn at 2.00–2.37 Å
O ×1 at 0.0915 0.2184 0.0996; neighbours 1 N at 1.49 Å, 4 Sn at 2.06–2.75 Å
O ×1 at 0.8564 0.5699 0.4708; neighbours 1 N at 1.50 Å, 3 Sn at 2.05–2.92 Å
O ×1 at 0.2101 0.9474 0.4565; neighbours 4 Sn at 2.02–2.53 Å
O ×1 at 0.4669 0.4559 0.2296; neighbours 4 Sn at 2.11–2.59 Å
O ×1 at 0.0541 0.4820 0.7786; neighbours 4 Sn at 2.07–2.44 Å
O ×1 at 0.4069 0.2354 0.4436; neighbours 3 Sn at 2.07–2.16 Å
O ×1 at 0.2614 0.7067 0.2017; neighbours 4 Sn at 2.09–2.75 Å
O ×1 at 0.2168 0.2441 0.6860; neighbours 4 Sn at 2.04–2.44 Å
Volume 67.2 Å³ per formula unit, formation energy -12 kcal/mol

### Li2GeTeO6
Space group R3 (No. 146), 30 atoms in the conventional cell
Cell: a = 4.983 Å, c = 14.205 Å
Li ×3 at 0.6667 0.3333 0.2023; neighbours 6 O at 2.00–2.40 Å
Li ×3 at 0.0000 0.0000 0.1342; neighbours 6 O at 2.03–2.32 Å
Ge ×3 at 0.3333 0.6667 0.0067; neighbours 6 O at 1.87–1.92 Å, 3 Te at 2.88 Å
Te ×3 at 0.3333 0.6667 0.3262; neighbours 6 O at 1.91–1.93 Å, 3 Ge at 2.88 Å
O ×9 at 0.0279 0.7086 0.2576; neighbours 1 Te at 1.91 Å, 1 Ge at 1.92 Å, 2 Li at 2.00–2.32 Å
O ×9 at 0.6343 0.6273 0.0736; neighbours 1 Ge at 1.87 Å, 1 Te at 1.93 Å, 2 Li at 2.03–2.40 Å
Volume 101.8 Å³ per formula unit, formation energy -427 kcal/mol

### SrLaEuNbO6
Space group F-43m (No. 216), 40 atoms in the conventional cell
Cell: a = 8.567 Å
Sr ×4 at 0.0000 0.0000 0.0000; neighbours 12 O at 3.03 Å
La ×4 at 0.7500 0.7500 0.2500; neighbours 6 O at 2.31 Å
Eu ×4 at 0.5000 0.5000 0.5000; neighbours 12 O at 3.03 Å
Nb ×4 at 0.7500 0.2500 0.2500; neighbours 6 O at 1.97 Å
O ×24 at 0.7500 0.2500 0.0200; neighbours 1 Nb at 1.97 Å, 1 La at 2.31 Å, 2 Sr at 3.03 Å, 2 Eu at 3.03 Å
Volume 157.2 Å³ per formula unit, formation energy -728 kcal/mol

### Ca4Al2H10P2O13F8
Space group P-1 (No. 2), 78 atoms in the conventional cell
Cell: a = 6.162 Å, b = 9.798 Å, c = 13.324 Å, α = 89.74 °, β = 78.17 °, γ = 88.63 °
Ca ×2 at 0.9826 0.3013 0.8531; neighbours 4 F at 2.23–2.64 Å, 4 O at 2.36–2.68 Å
Ca ×2 at 0.5406 0.2199 0.3669; neighbours 4 F at 2.28–2.47 Å, 4 O at 2.37–2.54 Å
Ca ×2 at 0.3230 0.4027 0.6043; neighbours 5 F at 2.27–2.52 Å, 3 O at 2.43–2.52 Å
Ca ×2 at 0.1358 0.8856 0.8983; neighbours 5 F at 2.24–2.47 Å, 2 O at 2.29–2.33 Å
Al ×2 at 0.6966 0.4470 0.1221; neighbours 3 F at 1.80 Å, 3 O at 1.84–1.91 Å
Al ×2 at 0.2038 0.0595 0.6248; neighbours 3 F at 1.80–1.82 Å, 3 O at 1.85–1.90 Å
P ×2 at 0.2891 0.8882 0.4179; neighbours 4 O at 1.52 Å
P ×2 at 0.2192 0.3799 0.0786; neighbours 4 O at 1.52–1.55 Å
H ×2 at 0.2007 0.2196 0.2368; neighbours 1 O at 0.98 Å
H ×2 at 0.1422 0.1216 0.3286; neighbours 1 O at 0.97 Å
H ×2 at 0.9819 0.3196 0.3786; neighbours 1 O at 0.98 Å
H ×2 at 0.8080 0.3394 0.4807; neighbours 1 O at 0.98 Å
H ×2 at 0.5689 0.2430 0.7775; neighbours 1 O at 0.97 Å
H ×2 at 0.5021 0.2853 0.8905; neighbours 1 O at 0.98 Å
H ×2 at 0.4520 0.9502 0.1260; neighbours 1 O at 0.97 Å
H ×2 at 0.3897 0.1027 0.1027; neighbours 1 O at 0.97 Å
H ×2 at 0.8369 0.4892 0.7080; neighbours 1 O at 0.96 Å
H ×2 at 0.8231 0.3506 0.6559; neighbours 1 O at 0.99 Å
O ×2 at 0.1004 0.9328 0.3663; neighbours 1 P at 1.52 Å, 1 Al at 1.85 Å
O ×2 at 0.4915 0.9722 0.3720; neighbours 1 P at 1.53 Å, 1 Al at 1.90 Å, 1 Ca at 2.45 Å
O ×2 at 0.3421 0.7349 0.4008; neighbours 1 P at 1.54 Å, 1 Ca at 2.43 Å
O ×2 at 0.2305 0.9109 0.5344; neighbours 1 P at 1.54 Å, 1 Al at 1.88 Å, 1 Ca at 2.45 Å
O ×2 at 0.1871 0.2302 0.1078; neighbours 1 P at 1.52 Å, 1 Ca at 2.33 Å
O ×2 at 0.3966 0.4440 0.1262; neighbours 1 P at 1.52 Å, 1 Al at 1.84 Å
O ×2 at 0.0042 0.4616 0.1209; neighbours 1 P at 1.54 Å, 1 Al at 1.90 Å, 1 Ca at 2.36 Å
O ×2 at 0.2738 0.3917 0.9603; neighbours 1 P at 1.55 Å, 1 Al at 1.91 Å, 1 Ca at 2.68 Å
O ×2 at 0.2014 0.2117 0.3102; neighbours 2 H at 0.97 Å, 1 Ca at 2.37 Å
O ×2 at 0.8435 0.3679 0.4090; neighbours 2 H at 0.98 Å, 2 Ca at 2.47–2.54 Å
O ×2 at 0.6093 0.2285 0.8432; neighbours 2 H at 0.97 Å, 1 Ca at 2.45 Å
O ×2 at 0.5095 0.0414 0.1136; neighbours 2 H at 0.97 Å, 1 Ca at 2.29 Å
O ×2 at 0.9189 0.4045 0.6912; neighbours 2 H at 0.96–0.99 Å, 2 Ca at 2.48–2.52 Å
F ×2 at 0.1944 0.1982 0.7134; neighbours 1 Al at 1.80 Å, 2 Ca at 2.27–2.52 Å
F ×2 at 0.2682 0.1869 0.5239; neighbours 1 Al at 1.82 Å, 2 Ca at 2.42 Å
F ×2 at 0.9994 0.0990 0.9283; neighbours 3 Ca at 2.23–2.29 Å
F ×2 at 0.6607 0.5622 0.2292; neighbours 1 Al at 1.80 Å, 2 Ca at 2.27–2.64 Å
F ×2 at 0.4105 0.4292 0.4300; neighbours 3 Ca at 2.28–2.33 Å
F ×2 at 0.6811 0.3000 0.2062; neighbours 1 Al at 1.81 Å, 2 Ca at 2.28–2.41 Å
F ×2 at 0.1623 0.9336 0.7269; neighbours 1 Al at 1.82 Å, 2 Ca at 2.30–2.47 Å
F ×2 at 0.7650 0.3250 0.0178; neighbours 1 Al at 1.81 Å, 2 Ca at 2.33–2.47 Å
Volume 393.6 Å³ per formula unit, formation energy -2408 kcal/mol

### AlW3O8
Space group P1 (No. 1), 24 atoms in the conventional cell
Cell: a = 4.947 Å, b = 5.510 Å, c = 9.109 Å, α = 87.80 °, β = 87.15 °, γ = 86.83 °
Al ×1 at 0.7692 0.3467 0.2557; neighbours 6 O at 1.85–1.97 Å
Al ×1 at 0.2335 0.6539 0.7454; neighbours 6 O at 1.85–2.01 Å
W ×1 at 0.2448 0.6475 0.2368; neighbours 6 O at 1.92–2.05 Å
W ×1 at 0.7623 0.3627 0.7564; neighbours 6 O at 1.91–2.00 Å
W ×1 at 0.7216 0.8733 0.4956; neighbours 6 O at 1.97–2.11 Å, 1 W at 2.50 Å
W ×1 at 0.6994 0.8681 0.0005; neighbours 6 O at 1.93–2.07 Å, 1 W at 2.43 Å
W ×1 at 0.2863 0.1275 0.5011; neighbours 6 O at 1.95–2.11 Å, 1 W at 2.50 Å
W ×1 at 0.2848 0.1248 0.0060; neighbours 6 O at 1.95–2.14 Å, 1 W at 2.43 Å
O ×1 at 0.6053 0.6024 0.1347; neighbours 1 Al at 1.92 Å, 2 W at 1.93–1.98 Å
O ×1 at 0.9079 0.6161 0.3602; neighbours 1 Al at 1.97 Å, 2 W at 1.98–2.06 Å
O ×1 at 0.4048 0.3808 0.8682; neighbours 2 W at 1.95–2.00 Å, 1 Al at 2.01 Å
O ×1 at 0.0995 0.3843 0.6406; neighbours 2 W at 1.94–2.09 Å, 1 Al at 1.96 Å
O ×1 at 0.5993 0.1390 0.6317; neighbours 3 W at 1.94–2.00 Å
O ×1 at 0.9202 0.1263 0.8895; neighbours 3 W at 1.91–2.14 Å
O ×1 at 0.4080 0.8622 0.3643; neighbours 3 W at 1.92–2.01 Å
O ×1 at 0.0495 0.8784 0.1137; neighbours 3 W at 1.92–2.06 Å
O ×1 at 0.0931 0.3718 0.1409; neighbours 1 Al at 1.88 Å, 2 W at 1.98–2.03 Å
O ×1 at 0.4259 0.3765 0.3633; neighbours 1 Al at 1.92 Å, 2 W at 1.95–2.05 Å
O ×1 at 0.9100 0.6318 0.8585; neighbours 1 Al at 1.87 Å, 2 W at 1.97–2.07 Å
O ×1 at 0.5736 0.6258 0.6366; neighbours 1 Al at 1.91 Å, 2 W at 1.98–2.00 Å
O ×1 at 0.6021 0.1386 0.1341; neighbours 1 Al at 1.88 Å, 2 W at 1.98–2.01 Å
O ×1 at 0.3919 0.8607 0.8677; neighbours 1 Al at 1.85 Å, 2 W at 1.99 Å
O ×1 at 0.9276 0.1231 0.3860; neighbours 1 Al at 1.85 Å, 2 W at 1.97–2.11 Å
O ×1 at 0.0794 0.8777 0.6123; neighbours 1 Al at 1.86 Å, 2 W at 1.98–2.11 Å
Volume 123.7 Å³ per formula unit, formation energy -631 kcal/mol

### Sr7CaMnFe7O20
Space group P1 (No. 1), 144 atoms in the conventional cell
Cell: a = 10.971 Å, b = 11.227 Å, c = 17.324 Å, α = 108.84 °, β = 108.34 °, γ = 90.01 °
Sr: neighbours 9 O at 2.41–3.28 Å
Ca: neighbours 8 O at 2.32–3.09 Å
Mn: neighbours 4 O at 1.85–1.97 Å
Fe: neighbours 4 to 6 O at 1.84–2.28 Å
O: neighbours 0 to 2 Fe at 1.84–2.28 Å, 1 to 4 Sr at 2.41–3.28 Å, 0 to 2 Ca at 2.32–3.09 Å, 0 to 2 Mn at 1.85–1.97 Å
Volume 476.1 Å³ per formula unit, formation energy -2034 kcal/mol

### Na2FeCPO7
Space group P2_1 (No. 4), 24 atoms in the conventional cell
Cell: a = 5.176 Å, b = 6.417 Å, c = 8.818 Å, β = 91.56 °
Na ×2 at 0.2197 0.7706 0.5821; neighbours 6 O at 2.30–2.86 Å
Na ×2 at 0.7471 0.5241 0.7680; neighbours 7 O at 2.23–2.85 Å
Fe ×2 at 0.2179 0.2380 0.8444; neighbours 6 O at 1.94–2.09 Å
P ×2 at 0.2796 0.7456 0.9253; neighbours 4 O at 1.52–1.54 Å
C ×2 at 0.2930 0.2496 0.5688; neighbours 3 O at 1.25–1.30 Å
O ×2 at 0.6689 0.7336 0.5705; neighbours 1 C at 1.25 Å, 3 Na at 2.23–2.86 Å
O ×2 at 0.0617 0.2517 0.6236; neighbours 1 C at 1.30 Å, 1 Fe at 2.09 Å, 2 Na at 2.30–2.73 Å
O ×2 at 0.4788 0.2623 0.6697; neighbours 1 C at 1.29 Å, 1 Fe at 2.08 Å, 2 Na at 2.33–2.75 Å
O ×2 at 0.2264 0.9349 0.8230; neighbours 1 P at 1.53 Å, 1 Fe at 1.95 Å, 1 Na at 2.37 Å
O ×2 at 0.2092 0.5570 0.8257; neighbours 1 P at 1.53 Å, 1 Fe at 2.05 Å, 3 Na at 2.44–2.85 Å
O ×2 at 0.8773 0.2563 0.9311; neighbours 1 P at 1.52 Å, 1 Fe at 1.94 Å, 1 Na at 2.33 Å
O ×2 at 0.5687 0.7339 0.9708; neighbours 1 P at 1.54 Å, 1 Fe at 1.94 Å, 1 Na at 2.44 Å
Volume 146.4 Å³ per formula unit, formation energy -587 kcal/mol